# SnBi2Te4 polymorphs (calculated, machine-learned potential, ±1.1 kcal/mol)

1) R-3m, 229.5 Å³ per formula unit, energy above the lowest 0.0 kcal/mol
   Sn: 6 Te at 3.12 Å
   Bi: 6 Te at 3.06–3.25 Å
   Te: 3 Bi at 3.06–3.25 Å, 0 to 3 Sn at 3.12 Å
2) Cm, 235.2 Å³ per formula unit, energy above the lowest 5.8 kcal/mol
   Sn: 6 Te at 2.98–3.31 Å
   Bi: 6 Te at 2.94–3.45 Å
   Te: 1 to 5 Bi at 2.94–3.45 Å, 0 to 4 Sn at 2.98–3.31 Å


# Mixtures of solids and their lowest-energy products at 0 K

Bi2Te3 + PuTe2: no products of lower energy found
2 ReF7 + 7 Cd = 2 Re + 7 CdF2   -469 ± 10 kcal/mol
15 Cs2O + 6 V = 26 Cs + Cs2V4O9 + 2 CsVO3   -230 ± 18 kcal/mol
PtS2 + 4 Li = Pt + 2 Li2S   -188 ± 6 kcal/mol


Bi2Te3 + 3 Hg = 2 Bi + 3 HgTe   -8 ± 7 kcal/mol
Ta2O5 + TiO2: no products of lower energy found
2 PbO2 + 2 WO3 = O2 + 2 PbWO4   -6 ± 6 kcal/mol
Al2Te3 + 2 K2Te = K3AlTe3 + KAlTe2   -38 ± 8 kcal/mol
BaS + Pr2S3: no products of lower energy found
Dy2S3 + 2 Sm = Dy + DyS + 2 SmS   -51 ± 6 kcal/mol
HfO2 + B2O3 = HfB2O5   -6 ± 3 kcal/mol
AcI3 + Th: no products of lower energy found


Bi2Te3 + GeTe: no products of lower energy found
SnCl2 + Ga ⟶ Sn + GaCl2   -6 ± 1.8 kcal/mol


Bi2Te3 + CdTe: no products of lower energy found
LaN + LuN: no products of lower energy found
PbF4 + 2 Be = Pb + 2 BeF2   -1168 ± 13 kJ/mol


3 Bi2Te3 + 6 Nd2Te3 = 2 Bi + Bi4Te3 + 12 NdTe2
Formation energies (eV): Bi2Te3 -0.8612; Nd2Te3 -8.6154; Bi 0.0000; Bi4Te3 -0.9928; NdTe2 -4.4806.
ΔE = 2×(0.0000) + 1×(-0.9928) + 12×(-4.4806) − 3×(-0.8612) − 6×(-8.6154) ≈ -0.48 ± 1.5 eV

Tb2O3 + Yb2O3: no products of lower energy found

4 BN + 5 Dy = DyB4 + 4 DyN
Formation energies (eV): BN -2.673; Dy 0.000; DyB4 -3.185; DyN -3.740.
ΔE = 1×(-3.185) + 4×(-3.740) − 4×(-2.673) − 5×(0.000) ≈ -7.45 ± 1.1 eV

NdBr3 + PmBr3: no products of lower energy found

BeCl2 + Fe: no products of lower energy found

HgO + RuO2: no products of lower energy found

BCl3 + Ga = B + GaCl3
Formation energies (eV): BCl3 -4.61; Ga 0.00; B 0.00; GaCl3 -5.41.
ΔE = 1×(0.00) + 1×(-5.41) − 1×(-4.61) − 1×(0.00) = -0.80 ± 0.1 eV

TaBr5 + SmBr3: no products of lower energy found

NdBr3 + OsBr4: no products of lower energy found

Ga2Se3 + SrSe = SrGa2Se4
Formation energies (eV): Ga2Se3 -3.712; SrSe -4.762; SrGa2Se4 -8.855.
ΔE = 1×(-8.855) − 1×(-3.712) − 1×(-4.762) ≈ -0.38 ± 0.2 eV


3 Bi2Te3 + 6 La2Te3 → 2 Bi + Bi4Te3 + 12 LaTe2   -1.30 ± 1.5 eV
BiCl3 + SrCl2: no products of lower energy found
9 TiO2 + 3 Tl2O → 2 Tl2Ti4O9 + Tl2TiO3   -1.67 ± 0.6 eV
SiTe2 + 2 Mg → Si + 2 MgTe   -4.38 ± 0.19 eV
V2O5 + Fe2O3 → 2 FeVO4   -0.07 ± 0.2 eV
SnCl2 + PmCl3: no products of lower energy found


# Isostructural EBi4Te7, E = Ge, Sn and Pb, P-3m1 (No. 164) (±0.03 eV per atom)

compound  a (Å)  c (Å)   volume per formula unit (Å³)  E–Te distance (Å)  formation energy from the elements (eV per formula unit)
GeBi4Te7  4.337  23.738  386.6                         2.98               -1.82
SnBi4Te7  4.389  23.798  397.0                         3.12               -2.36
PbBi4Te7  4.405  23.882  401.3                         3.19               -2.42


# BiTeO5 polymorphs (±5 kJ/mol)

a) Pc, 107.4 Å³ per formula unit, relative energy 0.0 kJ/mol
   Bi: 5 to 6 O at 2.01–2.89 Å
   Te: 6 O at 1.86–1.97 Å
   O: 0 to 2 Te at 1.86–1.97 Å, 0 to 2 Bi at 2.01–2.89 Å
b) P2_1/c, 108.4 Å³ per formula unit, relative energy 7.4 kJ/mol
   Bi: 5 to 6 O at 1.95–2.68 Å
   Te: 6 O at 1.85–2.00 Å
   O: 0 to 2 Te at 1.85–2.00 Å, 0 to 2 Bi at 1.95–2.68 Å


# Relaxed crystal structures (±5 kJ/mol per atom)

### Bi4Te3Se3
Space group R3m (No. 160), 30 atoms in the conventional cell
Cell: a = 4.246 Å, c = 58.958 Å
Bi ×3 at 0.0000 0.0000 0.2007; neighbours 6 Se at 2.88–3.07 Å
Bi ×3 at 0.6667 0.3333 0.0298; neighbours 3 Te at 3.04 Å, 3 Se at 3.06 Å
Bi ×3 at 0.0000 0.0000 0.3001; neighbours 3 Te at 3.03 Å, 3 Se at 3.09 Å
Bi ×3 at 0.6667 0.3333 0.1377; neighbours 3 Te at 3.03 Å, 3 Se at 3.08 Å
Te ×3 at 0.3333 0.6667 0.0603; neighbours 3 Bi at 3.04 Å
Te ×3 at 0.3333 0.6667 0.2699; neighbours 3 Bi at 3.03 Å
Te ×3 at 0.0000 0.0000 0.1074; neighbours 3 Bi at 3.03 Å
Se ×3 at 0.6667 0.3333 0.3320; neighbours 6 Bi at 3.06–3.09 Å
Se ×3 at 0.3333 0.6667 0.1694; neighbours 6 Bi at 3.07–3.08 Å
Se ×3 at 0.6667 0.3333 0.2264; neighbours 3 Bi at 2.88 Å
Volume 306.8 Å³ per formula unit, formation energy -246 kJ/mol
Same arrangement of atoms: Bi4Te3S3

---

### CrH12C4PO4
Space group Pbca (No. 61), 176 atoms in the conventional cell
Cell: a = 11.507 Å, b = 12.533 Å, c = 12.446 Å
Cr ×8 at 0.8859 0.4234 0.6085; neighbours 4 O at 1.61–1.83 Å
P ×8 at 0.6804 0.2013 0.8293; neighbours 4 C at 1.78 Å
H ×8 at 0.5684 0.1673 0.6724; neighbours 1 C at 1.09 Å
H ×8 at 0.5350 0.2949 0.7303; neighbours 1 C at 1.09 Å
H ×8 at 0.6657 0.2765 0.6555; neighbours 1 C at 1.09 Å
H ×8 at 0.7960 0.3589 0.8396; neighbours 1 C at 1.09 Å
H ×8 at 0.6641 0.3717 0.9142; neighbours 1 C at 1.09 Å
H ×8 at 0.7808 0.2952 0.9669; neighbours 1 C at 1.09 Å
H ×8 at 0.7659 0.0456 0.7548; neighbours 1 C at 1.09 Å
H ×8 at 0.8541 0.1599 0.7373; neighbours 1 C at 1.09 Å
H ×8 at 0.8488 0.0957 0.8656; neighbours 1 C at 1.09 Å
H ×8 at 0.5477 0.0652 0.8761; neighbours 1 C at 1.09 Å
H ×8 at 0.6348 0.1042 0.9877; neighbours 1 C at 1.09 Å
H ×8 at 0.5161 0.1870 0.9441; neighbours 1 C at 1.09 Å
C ×8 at 0.6041 0.2387 0.7100; neighbours 3 H at 1.09 Å, 1 P at 1.79 Å
C ×8 at 0.7356 0.3184 0.8934; neighbours 3 H at 1.09 Å, 1 P at 1.79 Å
C ×8 at 0.7992 0.1170 0.7941; neighbours 3 H at 1.09 Å, 1 P at 1.78 Å
C ×8 at 0.5850 0.1329 0.9189; neighbours 3 H at 1.09 Å, 1 P at 1.78 Å
O ×8 at 0.9386 0.4631 0.7222; neighbours 1 Cr at 1.62 Å
O ×8 at 0.7681 0.4868 0.5797; neighbours 1 Cr at 1.61 Å
O ×8 at 0.8655 0.2956 0.6079; neighbours 1 Cr at 1.62 Å
O ×8 at 0.9920 0.4422 0.5008; neighbours 1 O at 1.46 Å, 1 Cr at 1.83 Å
Volume 224.3 Å³ per formula unit, formation energy -1097 kJ/mol